Relaxed crystal structures (calculated, ±0.05 eV/atom)

Tl3BiS6
Space group P1 (No. 1), 10 atoms in the conventional cell
Cell: a = 3.639 Å, b = 3.690 Å, c = 36.632 Å, α = 88.45 °, β = 88.42 °, γ = 86.22 °
Tl ×1 at 0.5045 0.5032 0.4926
Tl ×1 at 0.3965 0.4072 0.1547; neighbours 5 S at 2.59–2.76 Å
Tl ×1 at 0.6831 0.0459 0.9201; neighbours 5 S at 2.76–3.37 Å
Bi ×1 at 0.2144 0.5812 0.8431; neighbours 2 S at 2.52 Å
S ×1 at 0.8907 0.9033 0.1733; neighbours 4 Tl at 2.59–2.76 Å
S ×1 at 0.2209 0.0939 0.7961; neighbours 2 Bi at 2.52 Å
S ×1 at 0.9904 0.8438 0.0694; neighbours 1 S at 1.96 Å
S ×1 at 0.5478 0.1416 0.9937; neighbours 1 S at 1.98 Å, 1 Tl at 2.76 Å
S ×1 at 0.1799 0.5182 0.9759; neighbours 1 S at 1.98 Å, 4 Tl at 3.18–3.37 Å
S ×1 at 0.3719 0.4616 0.0810; neighbours 1 S at 1.96 Å, 1 Tl at 2.70 Å
Volume 490.5 Å³ per formula unit, formation energy 0.263 eV/atom

MgBi2V2O10
Space group P2_1 (No. 4), 30 atoms in the conventional cell
Cell: a = 5.387 Å, b = 10.988 Å, c = 7.988 Å, β = 106.98 °
Mg ×2 at 0.0794 0.9159 0.9371; neighbours 6 O at 2.00–2.29 Å
V ×2 at 0.3303 0.3481 0.7766; neighbours 4 O at 1.63–1.80 Å
V ×2 at 0.7313 0.6527 0.7169; neighbours 4 O at 1.65–1.79 Å
Bi ×2 at 0.4887 0.9310 0.6037; neighbours 5 O at 2.03–2.08 Å
Bi ×2 at 0.6045 0.0981 0.9528; neighbours 6 O at 2.17–2.60 Å
O ×2 at 0.7082 0.9079 0.4388; neighbours 1 V at 1.80 Å, 1 Bi at 2.03 Å
O ×2 at 0.2287 0.0470 0.4440; neighbours 1 V at 1.79 Å, 1 Bi at 2.04 Å
O ×2 at 0.3518 0.8260 0.1203; neighbours 1 V at 1.69 Å, 1 Mg at 2.00 Å, 1 Bi at 2.60 Å
O ×2 at 0.6622 0.4619 0.1935; neighbours 1 Mg at 2.03 Å, 2 Bi at 2.04–2.17 Å
O ×2 at 0.7883 0.7106 0.2323; neighbours 1 V at 1.63 Å, 1 Bi at 2.52 Å
O ×2 at 0.9752 0.7489 0.7902; neighbours 1 V at 1.65 Å, 1 Mg at 2.16 Å
O ×2 at 0.1794 0.4385 0.9035; neighbours 1 V at 1.78 Å, 1 Mg at 2.16 Å, 1 Bi at 2.23 Å
O ×2 at 0.2062 0.5191 0.2318; neighbours 2 Bi at 2.03–2.20 Å, 1 Mg at 2.06 Å
O ×2 at 0.2948 0.0719 0.1086; neighbours 1 V at 1.69 Å, 1 Mg at 2.29 Å, 1 Bi at 2.37 Å
O ×2 at 0.5482 0.2438 0.3681; neighbours 1 V at 1.77 Å, 1 Bi at 2.08 Å
Volume 226.1 Å³ per formula unit, formation energy -1.820 eV/atom

Li2VS2O8
Space group Pbca (No. 61), 104 atoms in the conventional cell
Cell: a = 9.146 Å, b = 13.645 Å, c = 9.252 Å
Li ×8 at 0.2810 0.1260 0.9673; neighbours 6 O at 2.08–2.26 Å
Li ×8 at 0.5453 0.1284 0.7769; neighbours 5 O at 1.95–2.39 Å
V ×8 at 0.4006 0.3775 0.8601; neighbours 6 O at 2.08–2.15 Å
S ×8 at 0.4265 0.7710 0.9261; neighbours 4 O at 1.46–1.49 Å
S ×8 at 0.8107 0.0101 0.8391; neighbours 4 O at 1.47 Å
O ×8 at 0.7996 0.0242 0.9963; neighbours 1 S at 1.47 Å, 1 V at 2.10 Å, 1 Li at 2.20 Å
O ×8 at 0.5034 0.1562 0.9812; neighbours 1 S at 1.46 Å, 2 Li at 1.97–2.08 Å
O ×8 at 0.0424 0.1691 0.9741; neighbours 1 S at 1.49 Å, 1 V at 2.11 Å, 2 Li at 2.26–2.39 Å
O ×8 at 0.2656 0.7774 0.9293; neighbours 1 S at 1.47 Å, 1 Li at 2.14 Å, 1 V at 2.14 Å
O ×8 at 0.7701 0.4183 0.8132; neighbours 1 S at 1.47 Å, 1 V at 2.08 Å, 1 Li at 2.12 Å
O ×8 at 0.5356 0.4981 0.7931; neighbours 1 S at 1.48 Å, 1 Li at 2.03 Å, 1 V at 2.15 Å
O ×8 at 0.4816 0.7775 0.7768; neighbours 1 S at 1.47 Å, 1 Li at 2.11 Å, 1 V at 2.15 Å
O ×8 at 0.7513 0.0932 0.7578; neighbours 1 S at 1.47 Å, 2 Li at 1.95–2.15 Å
Volume 144.3 Å³ per formula unit, formation energy -2.020 eV/atom

Mg2ErLu
Space group Fm-3m (No. 225), 16 atoms in the conventional cell
Cell: a = 7.453 Å
Er ×4 at 0.5000 0.5000 0.5000; neighbours 8 Mg at 3.23 Å, 6 Lu at 3.73 Å
Lu ×4 at 0.5000 0.5000 0.0000; neighbours 8 Mg at 3.23 Å, 6 Er at 3.73 Å
Mg ×8 at 0.7500 0.7500 0.2500; neighbours 4 Lu at 3.23 Å, 4 Er at 3.23 Å
Volume 103.5 Å³ per formula unit, formation energy -0.078 eV/atom
Same arrangement of atoms: Mg2LaPr, LiTcAl2, Ru2NbCl, YbPrZn2